Crystal structures (computed, ±0.03 eV/atom)

### Na2La4Y4SiS11O48
Space group P1 (No. 1), 210 atoms in the conventional cell
Cell: a = 9.069 Å, b = 15.217 Å, c = 23.976 Å, α = 90.16 °, β = 90.10 °, γ = 90.08 °
Na: neighbours 5 to 6 O at 2.18–3.02 Å
La: neighbours 6 to 8 O at 2.14–3.09 Å
Y: neighbours 6 to 8 O at 2.10–2.97 Å
Si: neighbours 4 O at 1.60–1.67 Å
S: neighbours 4 O at 1.44–1.50 Å
O: neighbours 0 to 1 S at 1.44–1.50 Å, 0 to 2 Y at 2.10–2.97 Å, 0 to 2 La at 2.14–3.09 Å, 0 to 1 Na at 2.18–3.02 Å, 0 to 1 Si at 1.60–1.67 Å
Volume 1103.0 Å³ per formula unit, formation energy -2.477 eV/atom

### Na10La4Y4Si5S7O48
Space group P1 (No. 1), 234 atoms in the conventional cell
Cell: a = 9.209 Å, b = 15.696 Å, c = 22.559 Å, α = 89.89 °, β = 89.83 °, γ = 89.87 °
Na: neighbours 4 to 8 O at 2.15–3.05 Å
La: neighbours 7 to 9 O at 2.24–3.37 Å
Y: neighbours 6 to 8 O at 2.07–3.04 Å
Si: neighbours 4 O at 1.60–1.68 Å
S: neighbours 4 O at 1.45–1.51 Å
O: neighbours 0 to 1 S at 1.45–1.51 Å, 0 to 3 Na at 2.15–3.05 Å, 0 to 2 La at 2.24–3.37 Å, 0 to 2 Y at 2.07–3.04 Å, 0 to 1 Si at 1.60–1.68 Å
Volume 1086.9 Å³ per formula unit, formation energy -2.700 eV/atom

### Na3ZnLaSiS2O12
Space group Cc (No. 9), 240 atoms in the conventional cell
Cell: a = 15.720 Å, b = 9.103 Å, c = 21.788 Å, β = 90.79 °
Na ×4; neighbours 7 O at 2.21–2.93 Å
Na ×4; neighbours 7 O at 2.21–2.82 Å
Na ×4; neighbours 7 O at 2.33–3.03 Å
Na ×4; neighbours 7 O at 2.23–2.98 Å
Na ×4; neighbours 7 O at 2.31–2.57 Å
Na ×4; neighbours 7 O at 2.37–2.77 Å
Na ×4; neighbours 6 O at 2.34–2.51 Å
Na ×4; neighbours 7 O at 2.25–3.00 Å
Na ×4; neighbours 7 O at 2.35–2.75 Å
La ×4; neighbours 9 O at 2.17–3.31 Å
La ×4; neighbours 8 O at 2.34–2.64 Å
La ×4; neighbours 8 O at 2.32–2.69 Å
Zn ×4; neighbours 5 O at 1.95–2.32 Å
Zn ×4; neighbours 4 O at 1.87–2.12 Å
Zn ×4; neighbours 4 O at 1.89–2.12 Å
Si ×4; neighbours 4 O at 1.61–1.66 Å
Si ×4; neighbours 4 O at 1.60–1.67 Å
Si ×4; neighbours 4 O at 1.62–1.68 Å
S ×4; neighbours 4 O at 1.46–1.49 Å
S ×4; neighbours 4 O at 1.43–1.51 Å
S ×4; neighbours 4 O at 1.46–1.51 Å
S ×4; neighbours 4 O at 1.47 Å
S ×4; neighbours 4 O at 1.46–1.48 Å
S ×4; neighbours 4 O at 1.45–1.49 Å
O ×4; neighbours 1 Si at 1.63 Å, 1 Zn at 1.97 Å, 2 Na at 2.37–3.00 Å
O ×4; neighbours 1 S at 1.46 Å, 1 Na at 2.39 Å, 1 La at 2.57 Å
O ×4; neighbours 1 S at 1.48 Å, 1 Zn at 2.17 Å, 1 La at 2.65 Å
O ×4; neighbours 1 Si at 1.61 Å, 1 La at 2.17 Å, 2 Na at 2.23–2.82 Å
O ×4; neighbours 1 S at 1.51 Å, 2 Na at 2.36–2.53 Å, 1 La at 2.56 Å
O ×4; neighbours 1 S at 1.48 Å, 1 Na at 2.50 Å, 1 La at 2.55 Å
O ×4; neighbours 1 S at 1.51 Å, 1 Zn at 2.12 Å, 1 Na at 2.49 Å, 1 La at 2.62 Å
O ×4; neighbours 1 S at 1.47 Å, 3 Na at 2.37–2.62 Å
O ×4; neighbours 1 Si at 1.67 Å, 1 Zn at 1.94 Å, 1 Na at 2.33 Å, 1 La at 2.64 Å
O ×4; neighbours 1 S at 1.46 Å, 1 La at 2.53 Å
O ×4; neighbours 1 Si at 1.62 Å, 2 Na at 2.31–2.51 Å, 1 La at 2.47 Å
O ×4; neighbours 1 S at 1.47 Å, 1 Na at 2.40 Å, 1 La at 2.50 Å
O ×4; neighbours 1 S at 1.48 Å, 1 La at 2.55 Å, 1 Na at 2.77 Å
O ×4; neighbours 1 S at 1.48 Å, 1 Zn at 2.07 Å, 1 Na at 2.33 Å
O ×4; neighbours 1 Si at 1.68 Å, 1 Zn at 1.89 Å, 1 Na at 2.38 Å, 1 La at 2.64 Å
O ×4; neighbours 1 S at 1.46 Å, 1 Na at 2.21 Å, 1 La at 2.55 Å
O ×4; neighbours 1 Si at 1.63 Å, 2 Na at 2.22–2.62 Å, 1 La at 2.32 Å
O ×4; neighbours 1 S at 1.45 Å, 1 La at 2.52 Å
O ×4; neighbours 1 S at 1.47 Å, 1 Zn at 2.32 Å, 3 Na at 2.34–2.59 Å
O ×4; neighbours 1 Si at 1.62 Å, 1 Zn at 1.95 Å, 2 Na at 2.43–2.45 Å
O ×4; neighbours 1 S at 1.47 Å, 1 Zn at 2.24 Å, 2 Na at 2.37–2.39 Å
O ×4; neighbours 1 S at 1.48 Å, 3 Na at 2.38–3.03 Å, 1 La at 2.64 Å
O ×4; neighbours 1 S at 1.48 Å, 2 Na at 2.50–2.99 Å, 1 La at 2.56 Å
O ×4; neighbours 1 Si at 1.60 Å, 1 La at 2.26 Å, 2 Na at 2.45–2.60 Å
O ×4; neighbours 1 Si at 1.64 Å, 1 Zn at 1.87 Å, 2 Na at 2.21–2.34 Å
O ×4; neighbours 1 S at 1.43 Å, 2 Na at 2.25–2.93 Å
O ×4; neighbours 1 S at 1.46 Å, 1 Zn at 2.06 Å, 1 Na at 2.51 Å
O ×4; neighbours 1 S at 1.47 Å, 1 La at 2.45 Å, 2 Na at 2.53–2.67 Å
O ×4; neighbours 1 S at 1.49 Å, 3 Na at 2.57–2.72 Å, 1 La at 2.59 Å
O ×4; neighbours 1 Si at 1.62 Å, 1 La at 2.34 Å, 2 Na at 2.53–2.59 Å
O ×4; neighbours 1 S at 1.46 Å, 2 Na at 2.35–2.43 Å, 1 La at 3.31 Å
O ×4; neighbours 1 Si at 1.66 Å, 1 Zn at 1.95 Å, 3 Na at 2.41–2.60 Å
O ×4; neighbours 1 S at 1.47 Å, 1 Zn at 2.12 Å, 1 Na at 2.75 Å
O ×4; neighbours 1 Si at 1.66 Å, 4 Na at 2.39–2.98 Å, 1 La at 2.39 Å
O ×4; neighbours 1 S at 1.49 Å, 2 Na at 2.44–2.50 Å, 1 La at 2.82 Å
O ×4; neighbours 1 S at 1.48 Å, 2 Na at 2.48–2.63 Å, 1 La at 2.69 Å
Volume 259.8 Å³ per formula unit, formation energy -2.347 eV/atom

### Na7ZnLa3Si3S3O24
Space group P1 (No. 1), 123 atoms in the conventional cell
Cell: a = 9.168 Å, b = 9.327 Å, c = 22.180 Å, α = 90.97 °, β = 90.42 °, γ = 118.24 °
Na: neighbours 4 to 9 O at 2.13–3.02 Å
La: neighbours 7 to 9 O at 2.23–3.14 Å
Zn: neighbours 4 O at 1.91–2.17 Å
Si: neighbours 4 O at 1.60–1.66 Å
S: neighbours 4 O at 1.45–1.51 Å
O: neighbours 0 to 1 S at 1.45–1.51 Å, 0 to 1 Zn at 1.91–2.17 Å, 0 to 3 Na at 2.13–3.02 Å, 0 to 2 La at 2.23–3.14 Å, 0 to 1 Si at 1.60–1.66 Å
Volume 556.8 Å³ per formula unit, formation energy -2.581 eV/atom